Crystal structures (calculated, from a machine-learned potential, ±1.5 kcal/mol per atom)

YbSb2
Space group Cmcm (No. 63), 12 atoms in the conventional cell
Cell: a = 4.525 Å, b = 16.730 Å, c = 4.214 Å
Yb ×4 at 0.0000 0.6047 0.7500; neighbours 10 Sb at 3.17–3.59 Å, 6 Yb at 4.09–4.53 Å
Sb ×4 at 0.0000 0.9378 0.7500; neighbours 2 Sb at 2.96 Å, 6 Yb at 3.17–3.59 Å
Sb ×4 at 0.5000 0.7460 0.7500; neighbours 4 Sb at 3.09 Å, 4 Yb at 3.27 Å
Volume 79.8 Å³ per formula unit, formation energy -51 kcal/mol

---

LiCuPO4
Space group Pc (No. 7), 28 atoms in the conventional cell
Cell: a = 7.541 Å, b = 5.209 Å, c = 8.623 Å, β = 104.21 °
Li ×2 at 0.0436 0.8549 0.9274; neighbours 4 O at 1.86–2.04 Å
Li ×2 at 0.5135 0.2995 0.7369; neighbours 4 O at 1.94–2.01 Å
Cu ×2 at 0.1196 0.3176 0.7856; neighbours 4 O at 1.88–2.01 Å
Cu ×2 at 0.6387 0.7955 0.6228; neighbours 4 O at 1.87–1.98 Å
P ×2 at 0.7521 0.6849 0.9879; neighbours 4 O at 1.52–1.54 Å
P ×2 at 0.2540 0.8024 0.6676; neighbours 4 O at 1.53 Å
O ×2 at 0.1329 0.1896 0.9954; neighbours 1 P at 1.54 Å, 1 Cu at 1.91 Å, 1 Li at 1.91 Å
O ×2 at 0.6742 0.4127 0.9469; neighbours 1 P at 1.54 Å, 1 Cu at 1.94 Å, 1 Li at 2.01 Å
O ×2 at 0.1529 0.6846 0.7855; neighbours 1 P at 1.54 Å, 1 Li at 1.86 Å, 1 Cu at 1.93 Å
O ×2 at 0.3012 0.0798 0.7233; neighbours 1 P at 1.54 Å, 1 Li at 1.95 Å, 1 Cu at 2.01 Å
O ×2 at 0.7681 0.8311 0.8369; neighbours 1 P at 1.54 Å, 1 Cu at 1.87 Å, 1 Li at 2.04 Å
O ×2 at 0.4236 0.6402 0.6678; neighbours 1 P at 1.53 Å, 1 Cu at 1.94 Å, 1 Li at 1.94 Å
O ×2 at 0.6342 0.1681 0.5783; neighbours 1 P at 1.52 Å, 1 Li at 1.94 Å, 1 Cu at 1.98 Å
O ×2 at 0.9527 0.3214 0.5839; neighbours 1 P at 1.54 Å, 1 Cu at 1.88 Å, 1 Li at 1.89 Å
Volume 82.1 Å³ per formula unit, formation energy -335 kcal/mol

---

ThURe4
Space group P-3m1 (No. 164), 12 atoms in the conventional cell
Cell: a = 5.346 Å, c = 9.118 Å
Th ×2 at 0.6667 0.3333 0.4367; neighbours 12 Re at 3.14–3.28 Å, 3 Th at 3.30 Å, 1 U at 3.45 Å
U ×2 at 0.3333 0.6667 0.9418; neighbours 12 Re at 3.13–3.17 Å, 3 U at 3.26 Å, 1 Th at 3.45 Å
Re ×1 at 0.0000 0.0000 0.5000; neighbours 6 Re at 2.81 Å, 6 Th at 3.14 Å
Re ×1 at 0.0000 0.0000 0.0000; neighbours 6 Re at 2.73 Å, 6 U at 3.13 Å
Re ×6 at 0.6616 0.8308 0.2447; neighbours 6 Re at 2.63–2.81 Å, 3 U at 3.15–3.17 Å, 3 Th at 3.20–3.28 Å
Volume 112.9 Å³ per formula unit, formation energy -5 kcal/mol

---

PbC4O5
Space group P2_1/c (No. 14), 40 atoms in the conventional cell
Cell: a = 11.135 Å, b = 3.674 Å, c = 13.950 Å, β = 122.11 °
Pb ×4 at 0.8457 0.5066 0.8131; neighbours 8 O at 2.03–3.07 Å
C ×4 at 0.3052 0.2369 0.9992; neighbours 2 C at 1.21–1.45 Å
C ×4 at 0.4271 0.1938 0.0744; neighbours 2 C at 1.21–1.44 Å
C ×4 at 0.1586 0.3086 0.9136; neighbours 2 O at 1.26 Å, 1 C at 1.45 Å
C ×4 at 0.5737 0.3700 0.6604; neighbours 2 O at 1.26 Å, 1 C at 1.44 Å
O ×4 at 0.8681 0.0055 0.8826; neighbours 2 Pb at 2.03 Å
O ×4 at 0.1009 0.1860 0.8139; neighbours 1 C at 1.26 Å, 2 Pb at 2.25–3.07 Å
O ×4 at 0.0904 0.4984 0.9438; neighbours 1 C at 1.26 Å, 2 Pb at 2.34–3.07 Å
O ×4 at 0.6044 0.5727 0.7429; neighbours 1 C at 1.26 Å, 1 Pb at 2.33 Å
O ×4 at 0.6692 0.2273 0.6493; neighbours 1 C at 1.27 Å, 1 Pb at 2.32 Å
Volume 120.9 Å³ per formula unit, formation energy -118 kcal/mol

---

C12HF10N3
Space group P2_1/c (No. 14), 104 atoms in the conventional cell
Cell: a = 9.961 Å, b = 9.300 Å, c = 12.867 Å, β = 95.53 °
H ×4 at 0.9948 0.9591 0.9079; neighbours 1 N at 1.03 Å
C ×4 at 0.2932 0.9537 0.9372; neighbours 2 C at 1.39 Å, 1 N at 1.41 Å
C ×4 at 0.1313 0.4035 0.9582; neighbours 1 F at 1.33 Å, 2 C at 1.39 Å
C ×4 at 0.4968 0.8149 0.9244; neighbours 1 F at 1.33 Å, 2 C at 1.38 Å
C ×4 at 0.9715 0.8383 0.6051; neighbours 1 F at 1.33 Å, 2 C at 1.38 Å
C ×4 at 0.2244 0.4881 0.9130; neighbours 1 F at 1.32 Å, 2 C at 1.39 Å
C ×4 at 0.4991 0.8551 0.8211; neighbours 1 F at 1.32 Å, 2 C at 1.38 Å
C ×4 at 0.2150 0.5069 0.8058; neighbours 1 F at 1.33 Å, 2 C at 1.39 Å
C ×4 at 0.8855 0.9388 0.7595; neighbours 2 C at 1.39 Å, 1 N at 1.39 Å
C ×4 at 0.4004 0.9465 0.7754; neighbours 1 F at 1.32 Å, 2 C at 1.38 Å
C ×4 at 0.2988 0.9935 0.8332; neighbours 1 F at 1.33 Å, 2 C at 1.38 Å
C ×4 at 0.3950 0.8633 0.9817; neighbours 1 F at 1.33 Å, 2 C at 1.39 Å
C ×4 at 0.9780 0.8548 0.7122; neighbours 1 F at 1.33 Å, 2 C at 1.38 Å
N ×4 at 0.9006 0.9539 0.8677; neighbours 1 H at 1.03 Å, 1 N at 1.32 Å, 1 C at 1.39 Å
N ×4 at 0.7931 0.9810 0.9170; neighbours 2 N at 1.27–1.32 Å
N ×4 at 0.1787 0.9952 0.9865; neighbours 1 N at 1.27 Å, 1 C at 1.41 Å
F ×4 at 0.0635 0.7602 0.5623; neighbours 1 C at 1.33 Å
F ×4 at 0.4055 0.3055 0.7344; neighbours 1 C at 1.32 Å
F ×4 at 0.4079 0.2291 0.5309; neighbours 1 C at 1.33 Å
F ×4 at 0.0761 0.7887 0.7721; neighbours 1 C at 1.33 Å
F ×4 at 0.4036 0.9872 0.6771; neighbours 1 C at 1.32 Å
F ×4 at 0.3036 0.5940 0.7676; neighbours 1 C at 1.33 Å
F ×4 at 0.7978 0.5778 0.7127; neighbours 1 C at 1.33 Å
F ×4 at 0.8615 0.6131 0.9390; neighbours 1 C at 1.33 Å
F ×4 at 0.3210 0.5546 0.9725; neighbours 1 C at 1.32 Å
F ×4 at 0.3957 0.6828 0.5794; neighbours 1 C at 1.33 Å
Volume 296.6 Å³ per formula unit, formation energy -342 kcal/mol

---

Mn7FeP12O48
Space group P1 (No. 1), 68 atoms in the conventional cell
Cell: a = 7.989 Å, b = 8.325 Å, c = 11.223 Å, α = 89.16 °, β = 89.40 °, γ = 89.90 °
Mn: neighbours 6 O at 1.82–1.94 Å
Fe: neighbours 6 O at 1.81–1.93 Å
P: neighbours 4 O at 1.51–1.60 Å
O: neighbours 1 P at 1.51–1.60 Å, 0 to 1 Mn at 1.82–1.94 Å, 0 to 1 Fe at 1.81–1.93 Å
Volume 746.3 Å³ per formula unit, formation energy -3136 kcal/mol

---

Li5Mn6B6O18
Space group P1 (No. 1), 70 atoms in the conventional cell
Cell: a = 8.053 Å, b = 8.621 Å, c = 12.442 Å, α = 109.47 °, β = 90.45 °, γ = 117.75 °
Li: neighbours 4 O at 1.85–2.05 Å
Mn: neighbours 5 O at 1.88–2.31 Å
B: neighbours 3 O at 1.35–1.41 Å
O: neighbours 1 B at 1.35–1.41 Å, 0 to 2 Li at 1.85–2.05 Å, 1 to 2 Mn at 1.88–2.31 Å
Volume 353.4 Å³ per formula unit, formation energy -1972 kcal/mol

---

Yb3Mo
Space group Fm-3m (No. 225), 16 atoms in the conventional cell
Cell: a = 7.327 Å
Yb ×8 at 0.2500 0.7500 0.7500; neighbours 10 Yb at 3.17–3.66 Å, 4 Mo at 3.17 Å
Yb ×4 at 0.0000 0.5000 0.0000; neighbours 8 Yb at 3.17 Å, 6 Mo at 3.66 Å
Mo ×4 at 0.0000 0.0000 0.0000; neighbours 14 Yb at 3.17–3.66 Å
Volume 98.3 Å³ per formula unit, formation energy 56 kcal/mol

* * *

Crystal structures (±0.03 eV/atom)

### FeOF
Space group Pm (No. 6), 54 atoms in the conventional cell
Cell: a = 13.835 Å, b = 3.025 Å, c = 13.852 Å, β = 90.13 °
Fe ×1; neighbours 3 O at 1.89 Å, 3 F at 2.05–2.12 Å
Fe ×1; neighbours 1 O at 1.82 Å, 5 F at 1.97–2.00 Å
Fe ×1; neighbours 3 O at 1.87–1.91 Å, 3 F at 2.08–2.10 Å
Fe ×1; neighbours 3 O at 1.81–1.91 Å, 3 F at 2.11–2.24 Å
Fe ×1; neighbours 3 O at 1.87–1.94 Å, 3 F at 2.04 Å
Fe ×1; neighbours 3 O at 1.90 Å, 3 F at 2.05–2.09 Å
Fe ×1; neighbours 5 O at 1.94–1.99 Å, 1 F at 2.13 Å
Fe ×1; neighbours 3 O at 1.89 Å, 3 F at 2.07–2.13 Å
Fe ×1; neighbours 3 O at 1.87–1.90 Å, 3 F at 2.10–2.12 Å
Fe ×1; neighbours 3 O at 1.89–1.90 Å, 3 F at 2.08 Å
Fe ×1; neighbours 3 O at 1.87–1.91 Å, 3 F at 2.09–2.12 Å
Fe ×1; neighbours 3 O at 1.82–1.91 Å, 3 F at 2.11 Å
Fe ×1; neighbours 3 O at 1.89–1.91 Å, 3 F at 2.03–2.09 Å
Fe ×1; neighbours 3 O at 1.90 Å, 3 F at 2.03–2.11 Å
Fe ×1; neighbours 3 O at 1.89 Å, 3 F at 2.07 Å
Fe ×1; neighbours 3 O at 1.88 Å, 3 F at 2.06–2.15 Å
Fe ×1; neighbours 3 O at 1.85–1.89 Å, 3 F at 2.09–2.20 Å
Fe ×1; neighbours 3 O at 1.89 Å, 3 F at 2.09 Å
O ×1; neighbours 3 Fe at 1.87–1.91 Å
O ×1; neighbours 3 Fe at 1.89 Å
O ×1; neighbours 3 Fe at 1.82–1.94 Å
O ×1; neighbours 3 Fe at 1.87–1.91 Å
O ×1; neighbours 3 Fe at 1.89–1.91 Å
O ×1; neighbours 3 Fe at 1.81–1.99 Å
O ×1; neighbours 3 Fe at 1.89–1.91 Å
O ×1; neighbours 3 Fe at 1.89 Å
O ×1; neighbours 3 Fe at 1.82–1.96 Å
O ×1; neighbours 3 Fe at 1.87–1.94 Å
O ×1; neighbours 3 Fe at 1.87–1.91 Å
O ×1; neighbours 3 Fe at 1.89 Å
O ×1; neighbours 3 Fe at 1.89 Å
O ×1; neighbours 3 Fe at 1.85–1.90 Å
O ×1; neighbours 3 Fe at 1.89 Å
O ×1; neighbours 3 Fe at 1.88–1.91 Å
O ×1; neighbours 3 Fe at 1.89 Å
O ×1; neighbours 3 Fe at 1.90 Å
F ×1; neighbours 3 Fe at 1.97–2.24 Å
F ×1; neighbours 3 Fe at 2.05–2.11 Å
F ×1; neighbours 3 Fe at 2.05–2.12 Å
F ×1; neighbours 3 Fe at 2.05–2.13 Å
F ×1; neighbours 3 Fe at 2.09 Å
F ×1; neighbours 3 Fe at 2.04–2.13 Å
F ×1; neighbours 3 Fe at 2.07 Å
F ×1; neighbours 3 Fe at 2.03–2.12 Å
F ×1; neighbours 3 Fe at 2.03–2.11 Å
F ×1; neighbours 3 Fe at 2.09 Å
F ×1; neighbours 3 Fe at 2.09–2.11 Å
F ×1; neighbours 3 Fe at 2.07–2.12 Å
F ×1; neighbours 3 Fe at 2.07–2.09 Å
F ×1; neighbours 3 Fe at 2.00–2.15 Å
F ×1; neighbours 3 Fe at 2.08–2.09 Å
F ×1; neighbours 3 Fe at 2.06–2.12 Å
F ×1; neighbours 3 Fe at 2.00–2.20 Å
F ×1; neighbours 3 Fe at 2.09 Å
Volume 32.2 Å³ per formula unit, formation energy -2.092 eV/atom

---

### Na3Ca2La2PS5O24
Space group P1 (No. 1), 111 atoms in the conventional cell
Cell: a = 9.039 Å, b = 9.055 Å, c = 22.606 Å, α = 89.52 °, β = 89.54 °, γ = 60.45 °
Na: neighbours 6 to 8 O at 2.16–3.03 Å
Ca: neighbours 6 to 8 O at 2.19–2.98 Å
La: neighbours 7 to 8 O at 2.30–2.74 Å
P: neighbours 4 O at 1.50–1.58 Å
S: neighbours 4 O at 1.45–1.50 Å
O: neighbours 0 to 1 S at 1.45–1.50 Å, 0 to 2 Na at 2.16–3.03 Å, 0 to 2 La at 2.30–2.74 Å, 0 to 2 Ca at 2.19–2.98 Å, 0 to 1 P at 1.50–1.58 Å
Volume 536.5 Å³ per formula unit, formation energy -2.466 eV/atom